Relaxed crystal structures (computed, machine-learned potential, ±1.2 kcal/mol per atom)

### Ca2MgV10H32O44
Space group C2/m (No. 12), 178 atoms in the conventional cell
Cell: a = 19.414 Å, b = 10.102 Å, c = 10.542 Å, β = 120.34 °
Ca ×4; neighbours 7 O at 2.35–2.49 Å
Mg ×2; neighbours 6 O at 2.03–2.09 Å
V ×4; neighbours 6 O at 1.69–2.12 Å
V ×4; neighbours 6 O at 1.62–2.23 Å
V ×4; neighbours 6 O at 1.62–2.20 Å
V ×8; neighbours 6 O at 1.60–2.32 Å
H ×8; neighbours 1 O at 0.97 Å
H ×8; neighbours 1 O at 0.97 Å
H ×8; neighbours 1 O at 0.99 Å
H ×8; neighbours 1 O at 0.96 Å
H ×8; neighbours 1 O at 0.98 Å
H ×8; neighbours 1 O at 0.97 Å
H ×8; neighbours 1 O at 0.99 Å
H ×8; neighbours 1 O at 0.97 Å
O ×4; neighbours 1 V at 1.62 Å, 1 Ca at 2.37 Å
O ×4; neighbours 6 V at 2.12–2.32 Å
O ×8; neighbours 3 V at 1.91–2.00 Å
O ×8; neighbours 2 V at 1.69–2.05 Å
O ×4; neighbours 1 V at 1.62 Å, 1 Ca at 2.49 Å
O ×8; neighbours 2 V at 1.80–1.87 Å
O ×8; neighbours 2 V at 1.80–1.87 Å
O ×4; neighbours 2 V at 1.81 Å
O ×8; neighbours 1 V at 1.60 Å
O ×4; neighbours 2 H at 0.97 Å, 1 Mg at 2.09 Å
O ×4; neighbours 2 H at 0.97 Å, 1 Mg at 2.07 Å
O ×8; neighbours 2 H at 0.96–0.99 Å, 1 Ca at 2.40 Å
O ×4; neighbours 2 H at 0.98 Å, 1 Mg at 2.03 Å
O ×8; neighbours 2 H at 0.97 Å, 1 Ca at 2.42 Å
O ×4; neighbours 2 H at 0.97 Å, 1 Ca at 2.35 Å
Volume 892.2 Å³ per formula unit, formation energy -3660 kcal/mol

### MgSm2Mo2I8O30
Space group P1 (No. 1), 43 atoms in the conventional cell
Cell: a = 6.960 Å, b = 7.008 Å, c = 14.301 Å, α = 90.60 °, β = 90.11 °, γ = 114.93 °
Sm ×1; neighbours 8 O at 2.31–2.57 Å
Sm ×1; neighbours 8 O at 2.32–2.56 Å
Mg ×1; neighbours 4 O at 1.92–1.96 Å
Mo ×1; neighbours 6 O at 1.73–2.17 Å
Mo ×1; neighbours 6 O at 1.71–2.26 Å
I ×1; neighbours 3 O at 1.80–1.82 Å
I ×1; neighbours 3 O at 1.78–1.83 Å
I ×1; neighbours 3 O at 1.79–1.84 Å
I ×1; neighbours 3 O at 1.78–1.87 Å
I ×1; neighbours 3 O at 1.79–1.82 Å
I ×1; neighbours 3 O at 1.77–1.83 Å
I ×1; neighbours 4 O at 1.78–2.33 Å
I ×1; neighbours 3 O at 1.79–1.82 Å
O ×1; neighbours 1 I at 1.82 Å, 1 Mo at 2.13 Å
O ×1; neighbours 1 I at 1.83 Å, 1 Mo at 2.20 Å
O ×1; neighbours 1 I at 1.80 Å, 1 Sm at 2.35 Å
O ×1; neighbours 1 I at 1.78 Å, 1 Sm at 2.40 Å
O ×1; neighbours 1 I at 1.82 Å, 1 Sm at 2.43 Å
O ×1; neighbours 1 I at 1.83 Å, 1 Sm at 2.57 Å
O ×1; neighbours 1 I at 1.84 Å, 1 Mo at 2.17 Å
O ×1; neighbours 1 I at 1.87 Å, 1 Mg at 1.95 Å, 1 Mo at 2.26 Å
O ×1; neighbours 1 I at 1.79 Å, 1 Sm at 2.34 Å
O ×1; neighbours 1 I at 1.78 Å, 1 Sm at 2.49 Å
O ×1; neighbours 1 I at 1.80 Å, 1 Sm at 2.31 Å
O ×1; neighbours 1 I at 1.79 Å, 1 Sm at 2.56 Å
O ×1; neighbours 1 I at 1.82 Å, 1 Mo at 2.17 Å
O ×1; neighbours 1 I at 1.83 Å, 1 Mo at 2.08 Å
O ×1; neighbours 1 I at 1.79 Å, 1 Sm at 2.41 Å
O ×1; neighbours 1 I at 1.77 Å, 1 Sm at 2.47 Å
O ×1; neighbours 1 I at 1.82 Å, 1 Sm at 2.41 Å
O ×1; neighbours 1 I at 1.78 Å, 1 Sm at 2.46 Å
O ×1; neighbours 1 I at 1.78 Å
O ×1; neighbours 1 I at 1.81 Å
O ×1; neighbours 1 I at 1.85 Å, 1 Mg at 1.96 Å
O ×1; neighbours 1 I at 1.79 Å
O ×1; neighbours 1 I at 1.87 Å, 1 Mg at 1.92 Å, 1 Sm at 2.46 Å
O ×1; neighbours 1 I at 1.82 Å, 1 Sm at 2.32 Å
O ×1; neighbours 1 Mo at 1.81 Å, 1 I at 2.33 Å
O ×1; neighbours 1 Mo at 1.75 Å
O ×1; neighbours 1 Mo at 1.73 Å, 1 Sm at 2.38 Å
O ×1; neighbours 1 Mo at 1.71 Å, 1 Sm at 2.56 Å
O ×1; neighbours 1 Mo at 1.73 Å
O ×1; neighbours 1 Mo at 1.83 Å, 1 Mg at 1.96 Å
Volume 632.5 Å³ per formula unit, formation energy -1170 kcal/mol